Relaxed crystal structures (calculated, from a machine-learned potential, ±5 kJ/mol per atom)

### MgLaTl
Space group P-62m (No. 189), 9 atoms in the conventional cell
Cell: a = 7.783 Å, c = 4.765 Å
La ×3; neighbours 5 Tl at 3.29–3.33 Å, 6 Mg at 3.53–3.72 Å, 6 La at 4.03–4.77 Å
Mg ×3; neighbours 4 Tl at 3.00–3.05 Å, 2 Mg at 3.28 Å, 6 La at 3.53–3.72 Å
Tl ×2; neighbours 3 Mg at 3.00 Å, 6 La at 3.33 Å
Tl ×1; neighbours 6 Mg at 3.05 Å, 3 La at 3.29 Å
Volume 83.3 Å³ per formula unit, formation energy -151 kJ/mol

### MgLaTl2
Space group Fm-3m (No. 225), 16 atoms in the conventional cell
Cell: a = 7.527 Å
La ×4; neighbours 8 Tl at 3.26 Å, 6 Mg at 3.76 Å
Mg ×4; neighbours 8 Tl at 3.26 Å, 6 La at 3.76 Å
Tl ×8; neighbours 4 Mg at 3.26 Å, 4 La at 3.26 Å
Volume 106.6 Å³ per formula unit, formation energy -155 kJ/mol

### MgLa2Tl
Space group Fm-3m (No. 225), 16 atoms in the conventional cell
Cell: a = 7.858 Å
La ×8; neighbours 4 Tl at 3.40 Å, 4 Mg at 3.40 Å, 6 La at 3.93 Å
Mg ×4; neighbours 8 La at 3.40 Å
Tl ×4; neighbours 8 La at 3.40 Å
Volume 121.3 Å³ per formula unit, formation energy -143 kJ/mol